## Crystal structures (calculated, machine-learned potential, ±0.05 eV per atom)

### TbCu6In6
Space group Immm (No. 71), 26 atoms in the conventional cell
Cell: a = 5.377 Å, b = 9.043 Å, c = 9.148 Å
Tb ×2 at 0.0000 0.5000 0.5000
In ×4 at 0.0000 0.8380 0.5000
In ×4 at 0.5000 0.0000 0.3424
In ×4 at 0.0000 0.0000 0.8174
Cu ×8 at 0.2500 0.2500 0.7500
Cu ×4 at 0.5000 0.2638 0.5000
Volume 222.4 Å³ per formula unit, formation energy -3.40 eV per formula unit

---

### ZnSnS3O12
Space group R3 (No. 146), 102 atoms in the conventional cell
Cell: a = 8.234 Å, c = 22.520 Å
Zn ×3 at 0.3333 0.6667 0.0168
Zn ×3 at 0.6667 0.3333 0.1919
Sn ×3 at 0.3333 0.6667 0.3193
Sn ×3 at 0.0000 0.0000 0.1457
S ×9 at 0.2922 0.9987 0.2513
S ×9 at 0.9542 0.6256 0.0840
O ×9 at 0.2282 0.0831 0.2946
O ×9 at 0.8693 0.5435 0.1401
O ×9 at 0.4333 0.2390 0.0369
O ×9 at 0.7794 0.8067 0.1932
O ×9 at 0.4193 0.5147 0.0663
O ×9 at 0.6135 0.5081 0.2424
O ×9 at 0.2367 0.8016 0.2683
O ×9 at 0.0380 0.8333 0.0875
Volume 220.4 Å³ per formula unit, formation energy -27.88 eV per formula unit
Same arrangement of atoms: MgSnS3O12

---

### WPbP
Space group I4mm (No. 107), 6 atoms in the conventional cell
Cell: a = 3.190 Å, c = 11.205 Å
P ×2 at 0.0000 0.0000 0.2913
Pb ×2 at 0.5000 0.5000 0.5066
W ×2 at 0.0000 0.0000 0.7018
Volume 57.0 Å³ per formula unit, formation energy 0.86 eV per formula unit

---

### Sm3Ho
Space group I4/mmm (No. 139), 8 atoms in the conventional cell
Cell: a = 5.025 Å, c = 9.995 Å
Sm ×4 at 0.5000 0.0000 0.7500
Sm ×2 at 0.5000 0.5000 0.0000
Ho ×2 at 0.0000 0.0000 0.0000
Volume 126.2 Å³ per formula unit, formation energy 0.07 eV per formula unit
Same arrangement of atoms: Na3W, MgCd3, Re3Ir, Pr3Dy

---

### Ca2MgC3O9
Space group P-1 (No. 2), 30 atoms in the conventional cell
Cell: a = 4.851 Å, b = 7.832 Å, c = 9.150 Å, α = 81.99 °, β = 74.95 °, γ = 89.93 °
Ca ×2 at 0.3394 0.8245 0.3413
Ca ×1 at 0.0000 0.5000 0.0000
Ca ×1 at 0.0000 0.0000 0.0000
Mg ×2 at 0.6669 0.6650 0.6658
C ×2 at 0.4966 0.2521 0.0092
C ×2 at 0.8280 0.5671 0.3443
C ×2 at 0.1646 0.9060 0.6659
O ×2 at 0.0982 0.5607 0.3300
O ×2 at 0.4327 0.8951 0.6589
O ×2 at 0.7617 0.2496 0.0041
O ×2 at 0.0489 0.8144 0.5906
O ×2 at 0.4041 0.1759 0.9152
O ×2 at 0.7125 0.4882 0.2599
O ×2 at 0.9843 0.9868 0.2553
O ×2 at 0.3257 0.3419 0.5610
O ×2 at 0.6756 0.6684 0.8935
Volume 166.1 Å³ per formula unit, formation energy -36.84 eV per formula unit

---

### Ba4Fe3S6F4
Space group Pnma (No. 62), 68 atoms in the conventional cell
Cell: a = 12.475 Å, b = 18.774 Å, c = 6.083 Å
Ba ×8 at 0.5024 0.4209 0.7440
Ba ×8 at 0.2522 0.9210 0.7660
Fe ×4 at 0.5481 0.2500 0.3605
Fe ×4 at 0.3753 0.2500 0.0038
Fe ×4 at 0.2033 0.2500 0.6442
S ×8 at 0.2267 0.8490 0.2825
S ×4 at 0.4724 0.7500 0.2625
S ×8 at 0.4769 0.1510 0.2244
S ×4 at 0.2774 0.7500 0.7673
F ×8 at 0.6248 0.5000 0.9900
F ×8 at 0.1253 0.4982 0.0099
Volume 356.2 Å³ per formula unit, formation energy -39.19 eV per formula unit